Mixtures of solids and their lowest-energy products at 0 K (calculated, machine-learned potential)

2 CrTe3 + 4 Bi -> Bi4Te3 + Cr2Te3   -21 ± 11 kcal/mol
IrI3 + PdI2: no products of lower energy found

V2CrTe4 polymorphs (±5 kJ/mol)

A) Cm, 162.4 Å³ per formula unit, relative energy 3.1 kJ/mol; a = 13.886 Å, b = 3.887 Å, c = 6.828 Å, β = 118.2 °
   V (0.246, 0.500, 0.718): 6 Te at 2.70–2.81 Å, 1 V at 3.09 Å, 2 Cr at 3.61 Å
   V (0.498, 0.500, 0.000): 6 Te at 2.72–2.79 Å, 1 V at 3.09 Å, 1 Cr at 3.15 Å
   Cr (0.255, 0.000, 0.282): 6 Te at 2.69–2.79 Å, 3 V at 3.15–3.61 Å
   Te (0.115, 0.000, 0.452): 3 V at 2.70–2.72 Å, 1 Cr at 2.70 Å
   Te (0.387, 0.500, 0.544): 2 Cr at 2.69 Å, 2 V at 2.73 Å
   Te (0.366, 0.000, 0.034): 4 V at 2.75–2.79 Å, 1 Cr at 2.78 Å
   Te (0.134, 0.500, 0.969): 3 V at 2.79–2.81 Å, 2 Cr at 2.79 Å

B) C2/m, 159.0 Å³ per formula unit, relative energy 0.0 kJ/mol; a = 13.922 Å, b = 3.818 Å, c = 6.732 Å, β = 117.3 °
   V (0.745, 0.000, 0.201): 6 Te at 2.67–2.85 Å, 1 Cr at 3.18 Å, 4 V at 3.37–3.82 Å
   Cr (0.500, 0.500, 0.500): 6 Te at 2.70–2.76 Å, 2 V at 3.18 Å
   Te (0.892, 0.000, 0.049): 3 V at 2.67 Å, 1 Cr at 2.70 Å
   Te (0.636, 0.000, 0.470): 2 Cr at 2.76 Å, 3 V at 2.81–2.85 Å

Ti4CrTe8 polymorphs (±8 kJ/mol)

A) C2/m, 321.1 Å³ per formula unit, energy above the lowest 0.0 kJ/mol
   Ti: 6 Te at 2.74–2.80 Å, 1 Cr at 3.19 Å, 6 Ti at 3.63–4.00 Å
   Ti: 6 Te at 2.71–2.82 Å, 5 Ti at 3.47–4.00 Å
   Cr: 6 Te at 2.71–2.73 Å, 2 Ti at 3.19 Å
   Te: 1 Cr at 2.73 Å, 3 Ti at 2.80–2.82 Å
   Te: 3 Ti at 2.71–2.74 Å
   Te: 1 Cr at 2.71 Å, 3 Ti at 2.76–2.80 Å

B) C2/c, 321.0 Å³ per formula unit, energy above the lowest 0.2 kJ/mol
   Ti: 6 Te at 2.74–2.80 Å, 1 Cr at 3.18 Å, 5 Ti at 3.63–3.99 Å
   Ti: 6 Te at 2.71–2.82 Å, 4 Ti at 3.45–3.99 Å
   Cr: 6 Te at 2.71 Å, 2 Ti at 3.18 Å
   Te: 1 Cr at 2.72 Å, 3 Ti at 2.76–2.80 Å
   Te: 3 Ti at 2.71–2.74 Å
   Te: 1 Cr at 2.71 Å, 3 Ti at 2.76–2.80 Å
   Te: 1 Cr at 2.72 Å, 3 Ti at 2.80–2.82 Å

Mixtures of solids and their lowest-energy products at 0 K

5 CrTe3 + 7 NiTe -> Cr5Te8 + 7 NiTe2
Formation energies (eV): CrTe3 -0.922; NiTe -0.570; Cr5Te8 -4.559; NiTe2 -0.883.
ΔE = 1×(-4.559) + 7×(-0.883) − 5×(-0.922) − 7×(-0.570) ≈ -2.14 ± 1 eV

2 BBr3 + 3 Fe -> 2 B + 3 FeBr2
Formation energies (eV): BBr3 -2.419; Fe 0.000; B 0.000; FeBr2 -2.426.
ΔE = 2×(0.000) + 3×(-2.426) − 2×(-2.419) − 3×(0.000) ≈ -2.44 ± 0.2 eV

2 AlF3 + 3 Ca -> 2 Al + 3 CaF2
Formation energies (eV): AlF3 -15.703; Ca 0.000; Al 0.000; CaF2 -12.776.
ΔE = 2×(0.000) + 3×(-12.776) − 2×(-15.703) − 3×(0.000) ≈ -6.92 ± 0.2 eV

Tb2O3 + Pu: no products of lower energy found

4 CuS + 3 BaS -> BaS3 + 2 BaCu2S2
Formation energies (eV): CuS -0.56; BaS -4.91; BaS3 -5.29; BaCu2S2 -6.04.
ΔE = 1×(-5.29) + 2×(-6.04) − 4×(-0.56) − 3×(-4.91) = -0.40 ± 0.3 eV

PdI2 + TiI4: no products of lower energy found

CF4 + SbF5: no products of lower energy found

Sc2S3 + PdS: no products of lower energy found